Lowest-energy products of mixtures of solids, 0 K (computed)

3 CeF4 + Ho → 3 CeF3 + HoF3   -11.60 ± 0.3 eV
Tb2O3 + V: no products of lower energy found
Gd2O3 + Cr: no products of lower energy found
Ho2O3 + Pr2O3: no products of lower energy found
3 CdCl2 + 2 U → 3 Cd + 2 UCl3   -6.07 ± 0.2 eV
La2Te3 + 2 Sm → La + LaTe + 2 SmTe   -1.98 ± 0.3 eV


Bond lengths by coordination number

bond	neighbours	average length, median (Å)	average length, middle 80% (Å)	crystals	example
Ce(III)–F	6	2.27	2.26–2.28	11	Rb3CeF6
Ce(III)–F	8	2.39	2.37–2.40	5	KCeF4


bond	neighbours	average length, median (Å)	average length, middle 80% (Å)	crystals	example
Ce–F	6	2.27	2.26–2.28	13	K2LiCeF6
Ce–F	8	2.38	2.24–2.40	6	CeHf2F11


Fluorides of Ce (±0.7 kcal/mol per atom of the compound)

compound: CeF3, CeF4
F per Ce: 3.00, 4.00
formation energy per Ce (kcal/mol): -409, -455
formation energy per F (kcal/mol): -136, -114


Lowest-energy products of mixtures of solids, 0 K

CeF3 + Fe: no products of lower energy found

EuTe + Gd: no products of lower energy found


Coordination of Ce by F alone, 35 crystal sites

neighbours: 6, 9, 8, 11, 7
share: 37%, 23%, 20%, 11%, 9%


Crystal structure (±0.05 eV per atom)

Mg14CeFe
Space group P-6m2 (No. 187), 16 atoms in the conventional cell
Cell: a = 6.457 Å, c = 10.184 Å
Ce ×1 at 0.6667 0.3333 0.0000; neighbours 12 Mg at 3.23–3.26 Å
Mg ×3 at 0.6594 0.8297 0.5000; neighbours 10 Mg at 3.05–3.30 Å, 2 Fe at 3.23 Å
Mg ×3 at 0.6847 0.8423 0.0000; neighbours 10 Mg at 3.05–3.40 Å, 2 Ce at 3.23 Å
Mg ×6 at 0.8297 0.1703 0.7341; neighbours 1 Fe at 3.00 Å, 10 Mg at 3.05–3.30 Å, 1 Ce at 3.26 Å
Mg ×2 at 0.3333 0.6667 0.7642; neighbours 12 Mg at 3.10–3.25 Å
Fe ×1 at 0.6667 0.3333 0.5000; neighbours 12 Mg at 3.00–3.23 Å
Volume 367.7 Å³ per formula unit, formation energy 1.55 eV per formula unit


Polymorphs of CeFeO3 (±3 kJ/mol)

a) Pnma, 59.3 Å³ per formula unit, energy above the lowest 0.0 kJ/mol; a = 5.590 Å, b = 7.764 Å, c = 5.469 Å
   Ce (0.952, 0.250, 0.010): 10 O at 2.36–3.23 Å
   Fe (0.500, 0.500, 0.000): 6 O at 2.00–2.02 Å
   O (0.478, 0.750, 0.084): 2 Fe at 2.00 Å, 4 Ce at 2.36–3.23 Å
   O (0.206, 0.045, 0.206): 2 Fe at 2.01 Å, 3 Ce at 2.39–2.72 Å

b) Pm-3m, 58.4 Å³ per formula unit, energy above the lowest 54.7 kJ/mol; a = 3.880 Å
   Ce (0.000, 0.000, 0.000): 12 O at 2.74 Å
   Fe (0.500, 0.500, 0.500): 6 O at 1.94 Å
   O (0.500, 0.500, 0.000): 2 Fe at 1.94 Å, 4 Ce at 2.74 Å